# Mixtures of solids and their lowest-energy products at 0 K (calculated, machine-learned potential)

PbO2 + WO2 ⟶ PbWO4   -65 ± 2 kcal/mol
TmCl3 + PCl5: no products of lower energy found
P2O5 + Tc: no products of lower energy found
3 GeBr4 + 4 Ac ⟶ 3 Ge + 4 AcBr3   -632 ± 9 kcal/mol
PmBr3 + SrBr2: no products of lower energy found
Sm2O3 + 2 Tm ⟶ 2 Sm + Tm2O3   -20 ± 3 kcal/mol


4 PbO2 + 4 EuO = Eu2O3 + 2 PbO + Pb2Eu2O7
Formation energies (kJ/mol): PbO2 −271.56; EuO −596.20; Eu2O3 −1667.01; PbO −217.40; Pb2Eu2O7 −2303.94.
ΔE = 1×(−1667.01) + 2×(−217.40) + 1×(−2303.94) − 4×(−271.56) − 4×(−596.20) ≈ −935 ± 30 kJ/mol

AlCl3 + CrCl3: no products of lower energy found

3 ZnI2 + 2 La = 3 Zn + 2 LaI3
Formation energies (kJ/mol): ZnI2 −217; La 0; Zn 0; LaI3 −673.
ΔE = 3×(0) + 2×(−673) − 3×(−217) − 2×(0) = −695 ± 20 kJ/mol

3 NiS + 4 Tl = Tl2S + Tl2Ni3S2
Formation energies (kJ/mol): NiS −91.8; Tl 0.0; Tl2S −84.1; Tl2Ni3S2 −267.1.
ΔE = 1×(−84.1) + 1×(−267.1) − 3×(−91.8) − 4×(0.0) ≈ −76 ± 30 kJ/mol

3 Ag2O + 3 Tl2O = 6 Ag + Tl2O3 + Tl4O3
Formation energies (kJ/mol): Ag2O −34.8; Tl2O −162.5; Ag 0.0; Tl2O3 −409.0; Tl4O3 −463.3.
ΔE = 6×(0.0) + 1×(−409.0) + 1×(−463.3) − 3×(−34.8) − 3×(−162.5) ≈ −280 ± 30 kJ/mol

Sc2Te3 + Sb2Te3: no products of lower energy found

ReSe2 + Sb2Se3: no products of lower energy found

BeS + Pm2S3: no products of lower energy found

MgSe + U: no products of lower energy found

CuO + B2O3 = CuB2O4
Formation energies (kJ/mol): CuO −155; B2O3 −1295; CuB2O4 −1510.
ΔE = 1×(−1510) − 1×(−155) − 1×(−1295) = −60 ± 11 kJ/mol


# Z2Pb2O3 in I2_13 (No. 199): Z = K, Rb and Cs (±0.03 eV/atom)

| compound | a (Å) | Z–O distance (Å) | energy of formation (eV/atom) |
| --- | --- | --- | --- |
| K2Pb2O3 | 8.340 | 2.78 | −1.377 |
| Rb2Pb2O3 | 8.625 | 2.92 | −1.360 |
| Cs2Pb2O3 | 8.953 | 3.11 | −1.368 |


# Mixtures of solids and their lowest-energy products at 0 K

4 PbO + 3 Mn ⟶ 4 Pb + Mn3O4   −131 ± 5 kcal/mol
2 WCl4 + CCl4 ⟶ C + 2 WCl6   −36 ± 7 kcal/mol
Tb2Se3 + 3 Ca ⟶ 2 Tb + 3 CaSe   −71 ± 7 kcal/mol
AsCl3 + Hg2Cl2: no products of lower energy found
PrF3 + Tl: no products of lower energy found
DyI3 + HfI4: no products of lower energy found
3 ZrI4 + 4 Tm ⟶ Zr + 4 TmI2 + 2 ZrI2   −232 ± 9 kcal/mol
CuS + 2 Cs ⟶ Cu + Cs2S   −73 ± 3 kcal/mol


3 PbO2 + 4 Pm ⟶ 3 Pb + 2 Pm2O3
Formation energies (kcal/mol): PbO2 -64.9; Pm 0.0; Pb 0.0; Pm2O3 -438.4.
ΔE = 3×(0.0) + 2×(-438.4) − 3×(-64.9) − 4×(0.0) ≈ -682 ± 6 kcal/mol

Rh2Se3 + 3 Ca ⟶ 2 Rh + 3 CaSe
Formation energies (kcal/mol): Rh2Se3 -58.3; Ca 0.0; Rh 0.0; CaSe -106.7.
ΔE = 2×(0.0) + 3×(-106.7) − 1×(-58.3) − 3×(0.0) ≈ -262 ± 7 kcal/mol

EuCl2 + Gd: no products of lower energy found

Ce2O3 + U: no products of lower energy found

YCl3 + GeCl4: no products of lower energy found

ZrO2 + Ag: no products of lower energy found


PbO2 + 4 Li = Pb + 2 Li2O   −930 ± 13 kJ/mol
PmBr3 + Ti: no products of lower energy found
3 SiSe2 + 4 Pm = 3 Si + 2 Pm2Se3   −1702 ± 50 kJ/mol
SbCl3 + Ir: no products of lower energy found